# Relaxed crystal structures (calculated, from a machine-learned potential, ±0.7 kcal/mol per atom)

RbCaBr3
Space group Pnma (No. 62), 20 atoms in the conventional cell
Cell: a = 9.507 Å, b = 4.336 Å, c = 15.809 Å
Rb ×4 at 0.0740 0.7500 0.6772; neighbours 9 Br at 3.47–4.02 Å
Ca ×4 at 0.1700 0.2500 0.9430; neighbours 6 Br at 2.79–2.93 Å
Br ×4 at 0.3368 0.7500 0.0094; neighbours 2 Ca at 2.88 Å, 3 Rb at 3.53–3.71 Å
Br ×4 at 0.0213 0.2500 0.1045; neighbours 3 Ca at 2.92 Å, 2 Rb at 3.57–4.02 Å
Br ×4 at 0.2971 0.2500 0.7837; neighbours 1 Ca at 2.79 Å, 4 Rb at 3.47 Å
Volume 162.9 Å³ per formula unit, formation energy −258 kcal/mol

Ca3SiBr2
Space group P-3m1 (No. 164), 6 atoms in the conventional cell
Cell: a = 4.711 Å, c = 10.775 Å
Ca ×1 at 0.0000 0.0000 0.0000; neighbours 6 Br at 2.99 Å
Ca ×2 at 0.3333 0.6667 0.6049; neighbours 3 Si at 2.95 Å, 1 Br at 3.03 Å
Si ×1 at 0.0000 0.0000 0.5000; neighbours 6 Ca at 2.95 Å
Br ×2 at 0.6667 0.3333 0.1141; neighbours 4 Ca at 2.99–3.03 Å
Volume 207.1 Å³ per formula unit, formation energy −166 kcal/mol

Ca3SiBr2
Space group P-3m1 (No. 164), 6 atoms in the conventional cell
Cell: a = 4.654 Å, c = 9.908 Å
Ca ×2 at 0.3333 0.6667 0.1177; neighbours 3 Si at 2.93 Å, 3 Br at 3.66 Å
Ca ×1 at 0.0000 0.0000 0.5000; neighbours 6 Br at 2.98 Å
Si ×1 at 0.0000 0.0000 0.0000; neighbours 6 Ca at 2.93 Å
Br ×2 at 0.3333 0.6667 0.6309; neighbours 6 Ca at 2.98–3.66 Å
Volume 185.8 Å³ per formula unit, formation energy −162 kcal/mol

Ca3SiBr2
Space group R3m (No. 160), 18 atoms in the conventional cell
Cell: a = 4.119 Å, c = 34.992 Å
Ca ×3 at 0.0000 0.0000 0.5487; neighbours 6 Br at 3.11 Å
Ca ×3 at 0.0000 0.0000 0.4276; neighbours 3 Si at 2.89 Å, 3 Br at 3.25 Å
Ca ×3 at 0.6667 0.3333 0.3338; neighbours 3 Si at 2.89 Å, 3 Br at 3.20 Å
Si ×3 at 0.3333 0.6667 0.3808; neighbours 6 Ca at 2.89 Å
Br ×3 at 0.6667 0.3333 0.4911; neighbours 6 Ca at 3.12–3.25 Å
Br ×3 at 0.6667 0.3333 0.6058; neighbours 6 Ca at 3.11–3.20 Å
Volume 171.4 Å³ per formula unit, formation energy −154 kcal/mol